Relaxed crystal structures (computed, from a machine-learned potential, ±1.2 kcal/mol per atom)

RbMg14Zn
Space group Amm2 (No. 38), 32 atoms in the conventional cell
Cell: a = 10.568 Å, b = 6.437 Å, c = 11.449 Å
Rb ×2 at 0.5000 0.0000 0.6871; neighbours 2 Zn at 3.25 Å, 14 Mg at 3.25–4.35 Å
Mg ×2 at 0.0000 0.5000 0.6664; neighbours 12 Mg at 3.15–3.35 Å
Mg ×2 at 0.0000 0.0000 0.6638; neighbours 12 Mg at 3.14–3.31 Å
Mg ×4 at 0.5000 0.7479 0.4343; neighbours 1 Zn at 2.93 Å, 8 Mg at 3.19–3.45 Å, 2 Rb at 3.25–3.32 Å
Mg ×4 at 0.0000 0.7579 0.4143; neighbours 12 Mg at 3.07–3.38 Å
Mg ×8 at 0.2392 0.7450 0.5775; neighbours 10 Mg at 3.14–3.40 Å, 1 Zn at 3.28 Å, 1 Rb at 3.44 Å
Mg ×4 at 0.2671 0.0000 0.3247; neighbours 1 Zn at 3.18 Å, 11 Mg at 3.20–3.38 Å, 2 Rb at 4.35 Å
Mg ×4 at 0.2300 0.5000 0.3371; neighbours 11 Mg at 3.07–3.45 Å, 1 Rb at 3.33 Å
Zn ×2 at 0.5000 0.5000 0.6491; neighbours 8 Mg at 2.93–3.28 Å, 2 Rb at 3.25 Å
Volume 389.4 Å³ per formula unit, formation energy 50 kcal/mol

---

AlVO4
Space group P-1 (No. 2), 36 atoms in the conventional cell
Cell: a = 6.510 Å, b = 7.733 Å, c = 9.098 Å, α = 96.16 °, β = 107.17 °, γ = 101.36 °
Al ×2 at 0.7458 0.7006 0.4064; neighbours 6 O at 1.88–1.91 Å
Al ×2 at 0.4602 0.8819 0.2100; neighbours 5 O at 1.78–1.89 Å
Al ×2 at 0.9595 0.3086 0.0058; neighbours 6 O at 1.84–1.97 Å
V ×2 at 0.0026 0.9967 0.2550; neighbours 4 O at 1.64–1.79 Å
V ×2 at 0.1953 0.5995 0.3443; neighbours 5 O at 1.65–2.73 Å
V ×2 at 0.5158 0.2996 0.1256; neighbours 4 O at 1.67–1.82 Å
O ×2 at 0.0487 0.8473 0.8510; neighbours 1 V at 1.65 Å, 1 Al at 1.87 Å
O ×2 at 0.8442 0.1319 0.8260; neighbours 2 V at 1.79–2.73 Å, 2 Al at 1.87–1.89 Å
O ×2 at 0.9520 0.4774 0.8575; neighbours 1 V at 1.77 Å, 2 Al at 1.84–1.97 Å
O ×2 at 0.7484 0.7041 0.9672; neighbours 1 V at 1.67 Å, 1 Al at 1.87 Å
O ×2 at 0.6459 0.2737 0.9758; neighbours 1 V at 1.82 Å, 2 Al at 1.82–1.94 Å
O ×2 at 0.4759 0.8822 0.7835; neighbours 1 V at 1.71 Å, 1 Al at 1.78 Å
O ×2 at 0.6413 0.4903 0.2547; neighbours 1 V at 1.68 Å, 1 Al at 1.88 Å
O ×2 at 0.2589 0.4332 0.4334; neighbours 1 V at 1.65 Å, 1 Al at 1.88 Å
O ×2 at 0.0410 0.6978 0.4271; neighbours 1 V at 1.67 Å, 1 Al at 1.88 Å
O ×2 at 0.1585 0.0959 0.4327; neighbours 1 V at 1.64 Å, 1 Al at 1.89 Å
O ×2 at 0.4570 0.7434 0.3626; neighbours 1 V at 1.79 Å, 2 Al at 1.84–1.91 Å
O ×2 at 0.7506 0.8628 0.2627; neighbours 1 V at 1.78 Å, 2 Al at 1.85–1.91 Å
Volume 70.4 Å³ per formula unit, formation energy -389 kcal/mol

---

Tm3B3O7
Space group Pm (No. 6), 26 atoms in the conventional cell
Cell: a = 3.763 Å, b = 24.921 Å, c = 3.809 Å, β = 117.85 °
Tm ×2 at 0.0005 0.7551 0.9884; neighbours 7 O at 2.20–2.47 Å, 1 B at 2.59 Å
Tm ×2 at 0.9900 0.9182 0.9829; neighbours 6 O at 2.31–2.42 Å, 2 B at 2.58 Å
Tm ×2 at 0.0010 0.4187 0.9893; neighbours 7 O at 2.20–2.48 Å, 1 B at 2.58 Å
B ×2 at 0.7585 0.8366 0.5134; neighbours 2 O at 1.38 Å, 2 Tm at 2.58 Å
B ×1 at 0.7600 0.5000 0.5161; neighbours 2 O at 1.39 Å, 2 Tm at 2.58 Å
B ×1 at 0.2226 0.0000 0.4543; neighbours 2 O at 1.38 Å, 2 Tm at 2.58 Å
B ×2 at 0.4753 0.6682 0.7280; neighbours 3 O at 1.36–1.39 Å
O ×2 at 0.8822 0.6683 0.9453; neighbours 1 B at 1.36 Å, 2 Tm at 2.20 Å
O ×2 at 0.6536 0.7882 0.3122; neighbours 1 B at 1.38 Å, 3 Tm at 2.33–2.42 Å
O ×2 at 0.6501 0.1152 0.3087; neighbours 1 B at 1.38 Å, 3 Tm at 2.31–2.42 Å
O ×2 at 0.6532 0.4517 0.3122; neighbours 1 B at 1.39 Å, 3 Tm at 2.32–2.43 Å
O ×2 at 0.3292 0.0483 0.6560; neighbours 1 B at 1.38 Å, 3 Tm at 2.32–2.42 Å
O ×2 at 0.3077 0.2808 0.6392; neighbours 1 B at 1.39 Å, 3 Tm at 2.31–2.47 Å
O ×2 at 0.3075 0.6174 0.6392; neighbours 1 B at 1.39 Å, 3 Tm at 2.31–2.48 Å
Volume 157.9 Å³ per formula unit, formation energy -876 kcal/mol

---

Li2CoNi3O8
Space group P4_32_12 (No. 96), 56 atoms in the conventional cell
Cell: a = 7.920 Å, c = 8.088 Å
Li ×8 at 0.2535 0.4973 0.6270; neighbours 4 O at 1.89–1.94 Å
Co ×4 at 0.1264 0.8736 0.7500; neighbours 6 O at 1.87–1.91 Å
Ni ×8 at 0.3764 0.1230 0.7550; neighbours 6 O at 1.85–1.89 Å
Ni ×4 at 0.6270 0.3730 0.7500; neighbours 6 O at 1.89–2.03 Å
O ×8 at 0.3662 0.8882 0.7367; neighbours 2 Ni at 1.87 Å, 1 Co at 1.91 Å, 1 Li at 1.91 Å
O ×8 at 0.1429 0.1096 0.7498; neighbours 2 Ni at 1.85–2.03 Å, 1 Co at 1.87 Å, 1 Li at 1.89 Å
O ×8 at 0.8651 0.3854 0.7277; neighbours 3 Ni at 1.89 Å, 1 Li at 1.94 Å
O ×8 at 0.3890 0.3579 0.7681; neighbours 2 Ni at 1.87–1.89 Å, 1 Co at 1.88 Å, 1 Li at 1.92 Å
Volume 126.8 Å³ per formula unit, formation energy -442 kcal/mol
Same arrangement of atoms: Li2CoFe3O8, Li2Mn3CrO8, Li2Cr3TiO8, Li2Cr3SnO8

* * *

Relaxed crystal structures (±0.7 kcal/mol per atom)

LiFePO4
Space group P2_1/c (No. 14), 84 atoms in the conventional cell
Cell: a = 8.757 Å, b = 7.862 Å, c = 16.033 Å, β = 116.27 °
Li ×4 at 0.5690 0.4984 0.9382; neighbours 4 O at 1.91–2.19 Å
Li ×4 at 0.2509 0.4671 0.5785; neighbours 4 O at 1.91–2.18 Å
Li ×4 at 0.9705 0.0754 0.2239; neighbours 4 O at 1.95–2.05 Å
Fe ×4 at 0.9763 0.8579 0.4099; neighbours 4 O at 1.97–2.02 Å
Fe ×4 at 0.3639 0.7160 0.7669; neighbours 4 O at 1.97–2.07 Å
Fe ×4 at 0.6512 0.8831 0.0876; neighbours 5 O at 1.94–2.41 Å
P ×4 at 0.9885 0.2622 0.3914; neighbours 4 O at 1.53–1.55 Å
P ×4 at 0.3337 0.3157 0.7501; neighbours 4 O at 1.52–1.55 Å
P ×4 at 0.6677 0.2340 0.0464; neighbours 4 O at 1.53–1.55 Å
O ×4 at 0.9647 0.0804 0.3503; neighbours 1 P at 1.55 Å, 1 Fe at 1.97 Å, 1 Li at 2.05 Å
O ×4 at 0.1896 0.6599 0.6399; neighbours 1 P at 1.54 Å, 1 Fe at 1.98 Å, 1 Li at 2.01 Å
O ×4 at 0.4022 0.1555 0.8085; neighbours 1 P at 1.52 Å, 1 Fe at 1.94 Å
O ×4 at 0.0832 0.2614 0.4985; neighbours 1 P at 1.54 Å, 1 Fe at 2.00 Å, 1 Li at 2.18 Å
O ×4 at 0.5141 0.6927 0.9908; neighbours 1 P at 1.54 Å, 2 Li at 1.91–2.19 Å, 1 Fe at 2.11 Å
O ×4 at 0.8614 0.6903 0.3055; neighbours 1 P at 1.54 Å, 1 Li at 1.95 Å, 1 Fe at 2.02 Å
O ×4 at 0.7471 0.1966 0.1511; neighbours 1 P at 1.53 Å, 1 Li at 2.02 Å, 1 Fe at 2.07 Å
O ×4 at 0.3901 0.4721 0.8140; neighbours 1 P at 1.54 Å, 1 Li at 1.92 Å, 1 Fe at 2.04 Å
O ×4 at 0.6499 0.0616 0.9963; neighbours 1 P at 1.55 Å, 1 Li at 1.91 Å, 2 Fe at 2.02–2.41 Å
O ×4 at 0.4090 0.3221 0.6793; neighbours 1 P at 1.55 Å, 1 Li at 1.96 Å, 1 Fe at 1.97 Å
O ×4 at 0.7701 0.3610 0.0193; neighbours 1 P at 1.53 Å, 1 Li at 1.98 Å, 1 Fe at 2.00 Å
O ×4 at 0.0897 0.3669 0.3525; neighbours 1 P at 1.53 Å, 1 Li at 1.97 Å, 1 Fe at 2.04 Å
Volume 82.5 Å³ per formula unit, formation energy -374 kcal/mol

Na6ZnO4
Space group P6_3mc (No. 186), 22 atoms in the conventional cell
Cell: a = 7.516 Å, c = 5.813 Å
Na ×6 at 0.4636 0.5364 0.6357; neighbours 6 O at 2.31–2.96 Å
Na ×6 at 0.8575 0.7150 0.4660; neighbours 4 O at 2.30–2.51 Å
Zn ×2 at 0.3333 0.6667 0.2444; neighbours 4 O at 1.97–2.00 Å
O ×6 at 0.8115 0.6231 0.8569; neighbours 1 Zn at 2.00 Å, 7 Na at 2.30–2.69 Å
O ×2 at 0.6667 0.3333 0.4057; neighbours 1 Zn at 1.97 Å, 9 Na at 2.31–2.96 Å
Volume 142.2 Å³ per formula unit, formation energy -392 kcal/mol